## Crystal structure (computed, machine-learned potential, ±0.7 kcal/mol per atom)

### Sr4LaMn5O13
Space group Pm (No. 6), 23 atoms in the conventional cell
Cell: a = 8.602 Å, b = 3.815 Å, c = 8.686 Å, β = 90.69 °
Sr ×1; neighbours 10 O at 2.56–2.88 Å
Sr ×1; neighbours 10 O at 2.61–2.85 Å
Sr ×1; neighbours 10 O at 2.56–2.82 Å
Sr ×1; neighbours 12 O at 2.73–3.01 Å
La ×1; neighbours 10 O at 2.48–2.73 Å
Mn ×1; neighbours 6 O at 1.91–2.15 Å
Mn ×1; neighbours 5 O at 1.86–2.05 Å
Mn ×1; neighbours 5 O at 1.88–2.05 Å
Mn ×1; neighbours 5 O at 1.88–2.05 Å
Mn ×1; neighbours 5 O at 1.86–2.04 Å
O ×1; neighbours 2 Mn at 1.89–2.15 Å, 2 La at 2.48 Å, 2 Sr at 2.88 Å
O ×1; neighbours 2 Mn at 1.86–2.06 Å, 4 Sr at 2.56–2.75 Å
O ×1; neighbours 2 Mn at 1.92 Å, 4 Sr at 2.56–2.80 Å
O ×1; neighbours 2 Mn at 1.93–1.97 Å, 2 Sr at 2.63 Å, 2 La at 2.73 Å
O ×1; neighbours 2 Mn at 1.93 Å, 3 Sr at 2.62–3.00 Å, 1 La at 2.69 Å
O ×1; neighbours 2 Mn at 1.93 Å, 1 La at 2.56 Å, 3 Sr at 2.76–2.97 Å
O ×1; neighbours 2 Mn at 1.92 Å, 3 Sr at 2.69–3.01 Å, 1 La at 2.70 Å
O ×1; neighbours 2 Mn at 1.93 Å, 4 Sr at 2.61–2.97 Å
O ×1; neighbours 2 Mn at 1.91–2.05 Å, 2 La at 2.56 Å, 2 Sr at 2.87 Å
O ×1; neighbours 2 Mn at 1.88–2.05 Å, 4 Sr at 2.62–2.73 Å
O ×1; neighbours 2 Mn at 1.86–2.05 Å, 4 Sr at 2.61–2.83 Å
O ×1; neighbours 2 Mn at 1.88–2.04 Å, 4 Sr at 2.63–2.76 Å
O ×1; neighbours 2 Mn at 1.91 Å, 1 La at 2.56 Å, 3 Sr at 2.63–2.68 Å
Volume 285.0 Å³ per formula unit, formation energy -1439 kcal/mol

* * *

## Crystal structures (±1.5 kcal/mol per atom)

### Li4Co3TiO8
Space group P2_1/m (No. 11), 32 atoms in the conventional cell
Cell: a = 5.799 Å, b = 5.663 Å, c = 8.219 Å, β = 90.65 °
Li ×2; neighbours 6 O at 2.07–2.26 Å
Li ×2; neighbours 6 O at 2.09–2.25 Å
Li ×2; neighbours 6 O at 1.99–2.19 Å
Li ×2; neighbours 6 O at 1.98–2.15 Å
Ti ×2; neighbours 6 O at 1.87–2.04 Å
Co ×2; neighbours 6 O at 1.92 Å
Co ×2; neighbours 6 O at 2.00–2.14 Å
Co ×2; neighbours 6 O at 1.92–1.96 Å
O ×2; neighbours 3 Co at 1.92 Å, 3 Li at 2.13 Å
O ×2; neighbours 3 Co at 1.92–2.00 Å, 3 Li at 2.06–2.25 Å
O ×2; neighbours 1 Ti at 1.87 Å, 3 Li at 1.99–2.26 Å, 2 Co at 2.08 Å
O ×2; neighbours 2 Co at 1.92 Å, 1 Ti at 2.04 Å, 3 Li at 2.07–2.14 Å
O ×4; neighbours 2 Co at 1.92 Å, 1 Ti at 2.01 Å, 3 Li at 2.08–2.19 Å
O ×4; neighbours 1 Ti at 1.92 Å, 2 Co at 1.96–2.14 Å, 3 Li at 1.98–2.13 Å
Volume 134.9 Å³ per formula unit, formation energy -770 kcal/mol

### Rb3CoNCl4O3
Space group Pnma (No. 62), 48 atoms in the conventional cell
Cell: a = 9.266 Å, b = 9.968 Å, c = 12.320 Å
Rb ×8; neighbours 3 O at 2.85–3.02 Å, 6 Cl at 3.40–3.62 Å
Rb ×4; neighbours 3 O at 2.81–2.95 Å, 6 Cl at 3.26–3.57 Å
Co ×4; neighbours 4 Cl at 2.26–2.28 Å
N ×4; neighbours 3 O at 1.25 Å
Cl ×8; neighbours 1 Co at 2.26 Å, 4 Rb at 3.28–3.41 Å
Cl ×4; neighbours 1 Co at 2.28 Å, 5 Rb at 3.26–3.48 Å
Cl ×4; neighbours 1 Co at 2.28 Å, 5 Rb at 3.45–3.62 Å
O ×8; neighbours 1 N at 1.25 Å, 3 Rb at 2.85–3.02 Å
O ×4; neighbours 1 N at 1.25 Å, 3 Rb at 2.81–2.87 Å
Volume 284.5 Å³ per formula unit, formation energy -415 kcal/mol

### U3Ge
Space group Pm-3m (No. 221), 4 atoms in the conventional cell
Cell: a = 4.318 Å
U ×3; neighbours 14 U at 3.05–4.32 Å, 4 Ge at 3.05 Å
Ge ×1; neighbours 12 U at 3.05 Å
Volume 80.5 Å³ per formula unit, formation energy -25 kcal/mol
Same arrangement of atoms: YbTh3, Zr3Cu, U3In, NdTh3